# Relaxed crystal structures (calculated, from a machine-learned potential, ±1.2 kcal/mol per atom)

### Cs3H12B6S4Br
Space group P6_3mc (No. 186), 52 atoms in the conventional cell
Cell: a = 10.282 Å, c = 8.578 Å
Cs ×6 at 0.8407 0.1593 0.2492
B ×6 at 0.2332 0.4665 0.1209
B ×6 at 0.4337 0.8674 0.4149
H ×12 at 0.1051 0.4063 0.0765
H ×6 at 0.4967 0.9933 0.3630
H ×6 at 0.4314 0.8627 0.5556
S ×6 at 0.2294 0.4588 0.3442
S ×2 at 0.3333 0.6667 0.0373
Br ×2 at 0.0000 0.0000 0.0015
Volume 392.7 Å³ per formula unit, formation energy -366 kcal/mol

---

### Cs3H12B6Se4Br
Space group P6_3mc (No. 186), 52 atoms in the conventional cell
Cell: a = 10.516 Å, c = 8.723 Å
Cs ×6 at 0.8441 0.1559 0.2528
B ×6 at 0.2292 0.4584 0.3880
B ×6 at 0.4380 0.8761 0.0803
H ×12 at 0.1038 0.3999 0.4308
H ×6 at 0.4991 0.9982 0.1332
H ×6 at 0.4357 0.8713 0.9422
Se ×6 at 0.2243 0.4486 0.1535
Se ×2 at 0.3333 0.6667 0.4786
Br ×2 at 0.0000 0.0000 0.9992
Volume 417.7 Å³ per formula unit, formation energy -309 kcal/mol

---

### Cs4Zr6BBr17
Space group P-42_1m (No. 113), 56 atoms in the conventional cell
Cell: a = 12.484 Å, c = 11.447 Å
Cs ×8 at 0.4765 0.7235 0.3398
Zr ×4 at 0.5937 0.9063 0.6947
Zr ×4 at 0.5938 0.9062 0.9819
Zr ×4 at 0.8684 0.6316 0.1586
B ×2 at 0.0000 0.5000 0.1616
Br ×2 at 0.0000 0.5000 0.8288
Br ×4 at 0.7053 0.7947 0.1636
Br ×8 at 0.4548 0.7434 0.6763
Br ×4 at 0.7072 0.7928 0.5229
Br ×2 at 0.0000 0.5000 0.4947
Br ×8 at 0.4591 0.7405 0.0021
Br ×4 at 0.7128 0.7872 0.8373
Br ×2 at 0.5000 0.5000 0.5000
Volume 892.0 Å³ per formula unit, formation energy -1141 kcal/mol

---

### Cu3B7BrO13
Space group F-43c (No. 219), 192 atoms in the conventional cell
Cell: a = 11.902 Å
Cu ×24 at 0.2500 0.0000 0.0000
B ×32 at 0.3306 0.8306 0.8306
B ×24 at 0.0000 0.2500 0.2500
Br ×8 at 0.0000 0.0000 0.0000
O ×8 at 0.2500 0.2500 0.2500
O ×96 at 0.3494 0.7669 0.9302
Volume 210.7 Å³ per formula unit, formation energy -1239 kcal/mol

---

### Eu2B5BrO9
Space group Pnn2 (No. 34), 68 atoms in the conventional cell
Cell: a = 11.325 Å, b = 11.454 Å, c = 6.459 Å
Eu ×4 at 0.2627 0.5310 0.8483
Eu ×4 at 0.0516 0.2548 0.0042
B ×4 at 0.7344 0.0372 0.8093
B ×4 at 0.5021 0.7492 0.9727
B ×4 at 0.2995 0.1858 0.8483
B ×4 at 0.8254 0.2260 0.7001
B ×4 at 0.7203 0.2063 0.0320
Br ×2 at 0.0000 0.0000 0.1293
Br ×2 at 0.0000 0.5000 0.8680
O ×4 at 0.2688 0.0757 0.7463
O ×4 at 0.0470 0.7862 0.6571
O ×4 at 0.2281 0.6829 0.5703
O ×4 at 0.7358 0.6145 0.1531
O ×4 at 0.2890 0.9226 0.0023
O ×4 at 0.7725 0.7224 0.7526
O ×4 at 0.6155 0.2647 0.9285
O ×4 at 0.5724 0.7926 0.8194
O ×4 at 0.6800 0.7546 0.4186
Volume 209.5 Å³ per formula unit, formation energy -1152 kcal/mol

---

### Fe3B7BrO13
Space group F-43c (No. 219), 192 atoms in the conventional cell
Cell: a = 12.101 Å
Fe ×24 at 0.2500 0.5000 0.7500
B ×32 at 0.0796 0.4204 0.5796
B ×24 at 0.0000 0.7500 0.0000
Br ×8 at 0.2500 0.2500 0.7500
O ×96 at 0.0963 0.4805 0.6798
O ×8 at 0.5000 0.5000 0.0000
Volume 221.5 Å³ per formula unit, formation energy -1325 kcal/mol

---

### Gd3BBr3
Space group I4_132 (No. 214), 56 atoms in the conventional cell
Cell: a = 11.230 Å
Gd ×24 at 0.6250 0.6067 0.8567
B ×8 at 0.6250 0.6250 0.6250
Br ×24 at 0.1250 0.6150 0.6350
Volume 177.0 Å³ per formula unit, formation energy -235 kcal/mol

---

### H6B5Br
Space group P2_1/c (No. 14), 96 atoms in the conventional cell
Cell: a = 13.201 Å, b = 7.221 Å, c = 11.607 Å, β = 111.95 °
B ×4 at 0.7894 0.0798 0.3140
B ×4 at 0.7326 0.2866 0.3473
B ×4 at 0.6265 0.2111 0.3947
B ×4 at 0.6616 0.0152 0.5205
B ×4 at 0.7974 0.9321 0.5780
B ×4 at 0.8258 0.8842 0.4432
B ×4 at 0.7049 0.6084 0.8111
B ×4 at 0.3540 0.6142 0.2375
B ×4 at 0.6019 0.9759 0.3611
B ×4 at 0.7007 0.8169 0.4555
H ×4 at 0.8308 0.2053 0.4008
H ×4 at 0.7479 0.4372 0.3180
H ×4 at 0.7202 0.2960 0.4556
H ×4 at 0.5584 0.3181 0.3935
H ×4 at 0.6120 0.0133 0.5864
H ×4 at 0.7550 0.0971 0.5845
H ×4 at 0.6981 0.7208 0.7343
H ×4 at 0.8504 0.8820 0.6794
H ×4 at 0.8669 0.0082 0.5309
H ×4 at 0.5894 0.1390 0.1574
H ×4 at 0.5091 0.9326 0.3251
H ×4 at 0.6773 0.6620 0.4677
Br ×4 at 0.8777 0.0861 0.2123
Br ×4 at 0.9449 0.7181 0.4544
Volume 128.3 Å³ per formula unit, formation energy -35 kcal/mol